# Crystal structures (computed, ±0.05 eV per atom)

Mg5Si6
Space group P1 (No. 1), 22 atoms in the conventional cell
Cell: a = 5.307 Å, b = 5.729 Å, c = 13.640 Å, α = 85.77 °, β = 82.01 °, γ = 84.96 °
Mg ×1; neighbours 5 Si at 2.70–2.94 Å, 5 Mg at 3.17–3.52 Å
Mg ×1; neighbours 8 Si at 2.71–3.05 Å, 2 Mg at 3.07–3.28 Å
Mg ×1; neighbours 6 Si at 2.70–2.96 Å, 2 Mg at 3.29–3.34 Å
Mg ×1; neighbours 6 Si at 2.68–3.01 Å, 5 Mg at 3.06–3.52 Å
Mg ×1; neighbours 7 Si at 2.71–2.98 Å, 4 Mg at 3.13–3.34 Å
Mg ×1; neighbours 6 Si at 2.69–2.92 Å, 5 Mg at 3.17–3.38 Å
Mg ×1; neighbours 5 Si at 2.76–3.12 Å, 6 Mg at 3.06–3.29 Å
Mg ×1; neighbours 5 Si at 2.79–3.01 Å, 5 Mg at 3.11–3.52 Å
Mg ×1; neighbours 7 Si at 2.69–3.04 Å, 5 Mg at 3.11–3.38 Å
Mg ×1; neighbours 7 Si at 2.75–3.13 Å, 5 Mg at 3.11–3.52 Å
Si ×1; neighbours 2 Si at 2.34–2.38 Å, 5 Mg at 2.69–3.13 Å
Si ×1; neighbours 2 Si at 2.38–2.42 Å, 6 Mg at 2.70–3.04 Å
Si ×1; neighbours 3 Si at 2.41–2.47 Å, 5 Mg at 2.79–3.06 Å
Si ×1; neighbours 3 Si at 2.43–2.49 Å, 4 Mg at 2.70–3.05 Å
Si ×1; neighbours 3 Si at 2.45–2.54 Å, 5 Mg at 2.84–2.94 Å
Si ×1; neighbours 2 Si at 2.35–2.47 Å, 6 Mg at 2.72–2.91 Å
Si ×1; neighbours 2 Si at 2.47–2.49 Å, 6 Mg at 2.73–3.12 Å
Si ×1; neighbours 4 Si at 2.34–2.54 Å, 4 Mg at 2.71–2.96 Å
Si ×1; neighbours 2 Si at 2.45 Å, 6 Mg at 2.76–2.95 Å
Si ×1; neighbours 2 Si at 2.35–2.42 Å, 6 Mg at 2.68–2.91 Å
Si ×1; neighbours 2 Si at 2.41–2.47 Å, 5 Mg at 2.71–2.98 Å
Si ×1; neighbours 3 Si at 2.37–2.49 Å, 4 Mg at 2.73–2.92 Å
Volume 204.2 Å³ per formula unit, formation energy 1.04 eV per formula unit

Mg5Si9
Space group P1 (No. 1), 28 atoms in the conventional cell
Cell: a = 6.382 Å, b = 7.363 Å, c = 12.531 Å, α = 89.06 °, β = 80.97 °, γ = 65.39 °
Mg ×1; neighbours 4 Si at 2.67–3.02 Å, 5 Mg at 3.02–3.48 Å
Mg ×1; neighbours 4 Si at 2.69–2.87 Å, 4 Mg at 3.33–3.48 Å
Mg ×1; neighbours 4 Si at 2.68–2.94 Å, 4 Mg at 3.02–3.51 Å
Mg ×1; neighbours 5 Si at 2.73–3.10 Å, 5 Mg at 3.12–3.44 Å
Mg ×1; neighbours 5 Si at 2.58–2.83 Å, 6 Mg at 3.04–3.51 Å
Mg ×1; neighbours 5 Si at 2.60–2.96 Å, 3 Mg at 3.14–3.46 Å
Mg ×1; neighbours 7 Si at 2.73–3.03 Å, 3 Mg at 3.14–3.47 Å
Mg ×1; neighbours 4 Si at 2.62–3.03 Å, 5 Mg at 3.06–3.47 Å
Mg ×1; neighbours 6 Si at 2.73–3.02 Å, 3 Mg at 3.03–3.35 Å
Mg ×1; neighbours 5 Si at 2.69–3.02 Å, 4 Mg at 3.03–3.38 Å
Si ×1; neighbours 4 Si at 2.38–2.41 Å
Si ×1; neighbours 3 Si at 2.38–2.42 Å, 2 Mg at 2.73 Å
Si ×1; neighbours 2 Si at 2.40–2.49 Å, 4 Mg at 2.69–2.94 Å
Si ×1; neighbours 3 Si at 2.35–2.38 Å, 2 Mg at 2.60–2.71 Å
Si ×1; neighbours 3 Si at 2.35–2.40 Å, 2 Mg at 2.80–2.88 Å
Si ×1; neighbours 4 Si at 2.37–2.44 Å, 1 Mg at 2.90 Å
Si ×1; neighbours 4 Si at 2.40–2.42 Å, 2 Mg at 2.84–3.02 Å
Si ×1; neighbours 3 Si at 2.39–2.48 Å, 4 Mg at 2.62–2.99 Å
Si ×1; neighbours 4 Si at 2.40–2.42 Å, 2 Mg at 2.93–3.10 Å
Si ×1; neighbours 2 Si at 2.36 Å, 4 Mg at 2.67–3.03 Å
Si ×1; neighbours 3 Si at 2.38–2.43 Å, 3 Mg at 2.69–2.84 Å
Si ×1; neighbours 4 Si at 2.38–2.41 Å, 1 Mg at 2.74 Å
Si ×1; neighbours 3 Si at 2.40–2.49 Å, 4 Mg at 2.73–2.94 Å
Si ×1; neighbours 3 Si at 2.35–2.42 Å, 3 Mg at 2.77–3.02 Å
Si ×1; neighbours 3 Si at 2.38–2.44 Å, 3 Mg at 2.62–3.03 Å
Si ×1; neighbours 3 Si at 2.38–2.42 Å, 2 Mg at 2.73–2.79 Å
Si ×1; neighbours 2 Si at 2.38–2.48 Å, 5 Mg at 2.75–2.96 Å
Si ×1; neighbours 1 Si at 2.35 Å, 5 Mg at 2.58–2.79 Å
Volume 264.0 Å³ per formula unit, formation energy 2.04 eV per formula unit

MgSi
Space group Cmcm (No. 63), 16 atoms in the conventional cell
Cell: a = 4.303 Å, b = 11.824 Å, c = 5.841 Å
Mg ×4; neighbours 8 Si at 2.80–3.10 Å, 7 Mg at 3.25–3.49 Å
Mg ×4; neighbours 6 Si at 2.74–2.85 Å, 5 Mg at 3.33–3.49 Å
Si ×8; neighbours 2 Si at 2.37–2.41 Å, 7 Mg at 2.74–3.10 Å
Volume 37.2 Å³ per formula unit, formation energy 0.00 eV per formula unit

Mg2Si3
Space group P1 (No. 1), 20 atoms in the conventional cell
Cell: a = 4.320 Å, b = 6.043 Å, c = 15.563 Å, α = 83.60 °, β = 88.62 °, γ = 72.35 °
Mg ×1; neighbours 7 Si at 2.68–3.09 Å, 5 Mg at 3.12–3.49 Å
Mg ×1; neighbours 6 Si at 2.65–3.00 Å, 5 Mg at 3.17–3.30 Å
Mg ×1; neighbours 5 Si at 2.55–2.82 Å, 4 Mg at 3.01–3.49 Å
Mg ×1; neighbours 6 Si at 2.75–3.02 Å, 4 Mg at 2.94–3.36 Å
Mg ×1; neighbours 4 Si at 2.66–2.89 Å, 5 Mg at 2.94–3.41 Å
Mg ×1; neighbours 5 Si at 2.64–3.00 Å, 2 Mg at 3.21–3.30 Å
Mg ×1; neighbours 4 Si at 2.69–2.98 Å, 5 Mg at 3.27–3.41 Å
Mg ×1; neighbours 6 Si at 2.75–3.11 Å, 2 Mg at 3.21–3.28 Å
Si ×1; neighbours 2 Si at 2.38–2.46 Å, 5 Mg at 2.72–2.79 Å
Si ×1; neighbours 3 Si at 2.43–2.52 Å, 4 Mg at 2.76–3.00 Å
Si ×1; neighbours 2 Si at 2.34 Å, 4 Mg at 2.55–2.74 Å
Si ×1; neighbours 3 Si at 2.38–2.52 Å, 5 Mg at 2.70–3.09 Å
Si ×1; neighbours 3 Si at 2.36–2.43 Å, 3 Mg at 2.70–2.97 Å
Si ×1; neighbours 3 Si at 2.35–2.40 Å, 2 Mg at 2.67–2.75 Å
Si ×1; neighbours 3 Si at 2.36–2.43 Å, 2 Mg at 2.74–2.80 Å
Si ×1; neighbours 4 Si at 2.39–2.41 Å, 1 Mg at 3.01 Å
Si ×1; neighbours 2 Si at 2.43 Å, 3 Mg at 2.65–2.98 Å
Si ×1; neighbours 3 Si at 2.39–2.46 Å, 3 Mg at 2.64–3.11 Å
Si ×1; neighbours 3 Si at 2.34–2.46 Å, 4 Mg at 2.73–3.00 Å
Si ×1; neighbours 1 Si at 2.47 Å, 7 Mg at 2.69–3.02 Å
Volume 96.2 Å³ per formula unit, formation energy 0.63 eV per formula unit

### Mg6Si5
Space group P1 (No. 1), 22 atoms in the conventional cell
Cell: a = 4.297 Å, b = 7.090 Å, c = 14.159 Å, α = 103.61 °, β = 90.54 °, γ = 91.20 °
Mg ×1; neighbours 5 Si at 2.82–3.09 Å, 6 Mg at 3.15–3.43 Å
Mg ×1; neighbours 7 Si at 2.68–3.11 Å, 5 Mg at 3.20–3.49 Å
Mg ×1; neighbours 7 Si at 2.77–3.10 Å, 6 Mg at 3.01–3.39 Å
Mg ×1; neighbours 7 Si at 2.88–3.08 Å, 5 Mg at 3.12–3.43 Å
Mg ×1; neighbours 5 Si at 2.74–3.06 Å, 6 Mg at 3.10–3.43 Å
Mg ×1; neighbours 5 Si at 2.66–3.13 Å, 5 Mg at 3.04–3.39 Å
Mg ×1; neighbours 5 Si at 2.50–2.94 Å, 3 Mg at 3.20–3.49 Å
Mg ×1; neighbours 6 Si at 2.76–3.10 Å, 5 Mg at 3.20–3.35 Å
Mg ×1; neighbours 4 Si at 2.67–2.74 Å, 8 Mg at 2.99–3.43 Å
Mg ×1; neighbours 4 Si at 2.65–2.77 Å, 8 Mg at 3.01–3.46 Å
Mg ×1; neighbours 5 Si at 2.76–3.06 Å, 7 Mg at 3.28–3.46 Å
Mg ×1; neighbours 4 Si at 2.65–2.86 Å, 8 Mg at 2.99–3.36 Å
Si ×1; neighbours 3 Si at 2.41–2.53 Å, 5 Mg at 2.68–3.10 Å
Si ×1; neighbours 3 Si at 2.29–2.43 Å, 4 Mg at 2.59–2.90 Å
Si ×1; neighbours 9 Mg at 2.70–3.01 Å
Si ×1; neighbours 1 Si at 2.43 Å, 8 Mg at 2.65–3.09 Å
Si ×1; neighbours 1 Si at 2.50 Å, 8 Mg at 2.67–3.06 Å
Si ×1; neighbours 3 Si at 2.29–2.35 Å, 5 Mg at 2.68–3.10 Å
Si ×1; neighbours 2 Si at 2.34 Å, 5 Mg at 2.50–3.13 Å
Si ×1; neighbours 4 Si at 2.43–2.53 Å, 4 Mg at 3.07–3.11 Å
Si ×1; neighbours 9 Mg at 2.70–3.06 Å
Si ×1; neighbours 1 Si at 2.43 Å, 7 Mg at 2.65–2.96 Å
Volume 209.6 Å³ per formula unit, formation energy -0.01 eV per formula unit

---

### Mg5Si9
Space group P1 (No. 1), 28 atoms in the conventional cell
Cell: a = 6.373 Å, b = 7.220 Å, c = 12.661 Å, α = 81.30 °, β = 79.29 °, γ = 66.45 °
Mg ×1; neighbours 6 Si at 2.75–2.96 Å, 4 Mg at 3.10–3.51 Å
Mg ×1; neighbours 6 Si at 2.65–2.93 Å, 5 Mg at 3.10–3.36 Å
Mg ×1; neighbours 5 Si at 2.76–2.99 Å, 6 Mg at 3.12–3.51 Å
Mg ×1; neighbours 5 Si at 2.65–2.91 Å, 5 Mg at 2.96–3.44 Å
Mg ×1; neighbours 6 Si at 2.65–3.12 Å, 5 Mg at 3.22–3.44 Å
Mg ×1; neighbours 5 Si at 2.68–2.99 Å, 5 Mg at 2.96–3.37 Å
Mg ×1; neighbours 5 Si at 2.69–2.89 Å, 3 Mg at 2.97–3.22 Å
Mg ×1; neighbours 6 Si at 2.70–2.99 Å, 3 Mg at 2.98–3.19 Å
Mg ×1; neighbours 7 Si at 2.61–2.99 Å, 2 Mg at 2.97–3.21 Å
Mg ×1; neighbours 5 Si at 2.75–3.06 Å, 2 Mg at 3.19–3.22 Å
Si ×1; neighbours 4 Si at 2.33–2.51 Å, 1 Mg at 2.81 Å
Si ×1; neighbours 3 Si at 2.36–2.44 Å, 2 Mg at 2.72–2.89 Å
Si ×1; neighbours 2 Si at 2.36–2.59 Å, 5 Mg at 2.65–3.12 Å
Si ×1; neighbours 3 Si at 2.38–2.44 Å, 4 Mg at 2.72–2.96 Å
Si ×1; neighbours 4 Si at 2.41–2.54 Å, 1 Mg at 2.77 Å
Si ×1; neighbours 4 Si at 2.42–2.44 Å, 1 Mg at 2.94 Å
Si ×1; neighbours 3 Si at 2.38–2.59 Å, 5 Mg at 2.65–2.99 Å
Si ×1; neighbours 3 Si at 2.38–2.43 Å, 4 Mg at 2.70–2.86 Å
Si ×1; neighbours 3 Si at 2.36–2.43 Å, 3 Mg at 2.61–2.87 Å
Si ×1; neighbours 2 Si at 2.43 Å, 4 Mg at 2.70–2.91 Å
Si ×1; neighbours 3 Si at 2.43 Å, 1 Mg at 2.76 Å
Si ×1; neighbours 3 Si at 2.33–2.47 Å, 3 Mg at 2.69–2.99 Å
Si ×1; neighbours 3 Si at 2.38–2.54 Å, 3 Mg at 2.75–2.99 Å
Si ×1; neighbours 3 Si at 2.38–2.44 Å, 3 Mg at 2.76–2.86 Å
Si ×1; neighbours 3 Si at 2.42–2.47 Å, 4 Mg at 2.77–3.06 Å
Si ×1; neighbours 4 Si at 2.36–2.43 Å, 1 Mg at 2.80 Å
Si ×1; neighbours 2 Si at 2.38 Å, 6 Mg at 2.65–2.91 Å
Si ×1; neighbours 2 Si at 2.44–2.48 Å, 5 Mg at 2.74–2.84 Å
Volume 261.4 Å³ per formula unit, formation energy 2.28 eV per formula unit

---

### Mg5Si6
Space group Ama2 (No. 40), 44 atoms in the conventional cell
Cell: a = 4.134 Å, b = 29.166 Å, c = 6.637 Å
Mg ×4; neighbours 4 Si at 2.60–3.04 Å, 8 Mg at 3.01–3.27 Å
Mg ×4; neighbours 6 Si at 2.82–3.02 Å, 6 Mg at 3.18–3.51 Å
Mg ×4; neighbours 7 Si at 2.84–3.09 Å, 5 Mg at 3.27–3.49 Å
Mg ×4; neighbours 6 Si at 2.68–2.84 Å, 5 Mg at 3.01–3.49 Å
Mg ×4; neighbours 8 Si at 2.92–3.00 Å, 6 Mg at 3.12–3.51 Å
Si ×4; neighbours 2 Si at 2.37–2.40 Å, 7 Mg at 2.60–2.92 Å
Si ×4; neighbours 2 Si at 2.40–2.56 Å, 7 Mg at 2.68–2.97 Å
Si ×4; neighbours 3 Si at 2.46–2.59 Å, 6 Mg at 2.82–3.00 Å
Si ×4; neighbours 3 Si at 2.48–2.54 Å, 5 Mg at 2.84–3.09 Å
Si ×4; neighbours 4 Si at 2.37–2.46 Å, 3 Mg at 2.97–3.02 Å
Si ×4; neighbours 4 Si at 2.48–2.56 Å, 3 Mg at 2.75–2.84 Å
Volume 200.1 Å³ per formula unit, formation energy 1.26 eV per formula unit

---

### Mg5Si6
Space group Ama2 (No. 40), 44 atoms in the conventional cell
Cell: a = 4.335 Å, b = 30.934 Å, c = 5.855 Å
Mg ×4; neighbours 3 Si at 2.82–2.98 Å, 8 Mg at 3.06–3.32 Å
Mg ×4; neighbours 8 Si at 2.84–2.98 Å, 5 Mg at 2.97–3.32 Å
Mg ×4; neighbours 7 Si at 2.73–3.04 Å, 6 Mg at 3.07–3.30 Å
Mg ×4; neighbours 8 Si at 2.71–3.12 Å, 4 Mg at 3.07–3.24 Å
Mg ×4; neighbours 7 Si at 2.78–3.11 Å, 5 Mg at 2.97–3.30 Å
Si ×4; neighbours 1 Si at 2.46 Å, 7 Mg at 2.78–2.94 Å
Si ×4; neighbours 2 Si at 2.44–2.55 Å, 5 Mg at 2.71–2.97 Å
Si ×4; neighbours 1 Si at 2.44 Å, 6 Mg at 2.84–2.98 Å
Si ×4; neighbours 4 Si at 2.49–2.55 Å, 5 Mg at 3.00–3.04 Å
Si ×4; neighbours 4 Si at 2.44–2.50 Å, 6 Mg at 2.87–3.11 Å
Si ×4; neighbours 4 Si at 2.44–2.54 Å, 4 Mg at 2.83–3.12 Å
Volume 196.3 Å³ per formula unit, formation energy 1.57 eV per formula unit